Polymorphs of Mg2Ni (calculated, from a machine-learned potential, ±7 meV/atom)

1) Fm-3m, 57.1 Å³ per formula unit, relative energy 233 meV/atom
   Mg: 4 Ni at 2.65 Å, 6 Mg at 3.06 Å
   Ni: 8 Mg at 2.65 Å
2) I4/mcm, 51.1 Å³ per formula unit, relative energy 3 meV/atom
   Mg: 4 Ni at 2.64 Å, 11 Mg at 2.95–3.46 Å
   Ni: 8 Mg at 2.64 Å, 2 Ni at 2.67 Å
3) P6_222, 50.8 Å³ per formula unit, relative energy 0 meV/atom
   Mg: 4 Ni at 2.67 Å, 11 Mg at 2.91–3.37 Å
   Mg: 4 Ni at 2.64–2.66 Å, 11 Mg at 2.95–3.37 Å
   Ni: 2 Ni at 2.59 Å, 8 Mg at 2.64–2.67 Å
   Ni: 2 Ni at 2.59 Å, 8 Mg at 2.66–2.67 Å

* * *

Polymorphs of Mg2Ni3O8 (±8 kJ/mol)

1) C2/m, 125.1 Å³ per formula unit, energy above the lowest 0.0 kJ/mol
   Mg: 6 O at 2.02–2.33 Å
   Ni: 6 O at 1.86 Å
   Ni: 6 O at 1.83–1.89 Å
   O: 2 Ni at 1.83 Å, 1 Mg at 2.02 Å
   O: 3 Ni at 1.86–1.89 Å, 1 Mg at 2.33 Å
   O: 2 Ni at 1.85 Å, 2 Mg at 2.02–2.14 Å
2) P6_3mc, 126.2 Å³ per formula unit, energy above the lowest 45.1 kJ/mol
   Mg: 6 O at 2.03–2.07 Å
   Mg: 4 O at 1.89–2.00 Å
   Ni: 6 O at 1.85–1.91 Å
   O: 2 Ni at 1.85 Å, 1 Mg at 2.03 Å
   O: 2 Ni at 1.89 Å, 2 Mg at 1.89–2.07 Å
   O: 3 Ni at 1.87 Å
   O: 3 Ni at 1.91 Å, 1 Mg at 2.00 Å

* * *

Polymorphs of Mg2NiH4 (±5 kJ/mol)

a) C2/c, 66.3 Å³ per formula unit, energy above the lowest 0.0 kJ/mol
   Mg: 6 to 7 H at 1.98–2.46 Å
   Ni: 4 H at 1.55–1.57 Å
   H: 1 Ni at 1.55–1.57 Å, 3 to 4 Mg at 1.98–2.46 Å
b) Cm, 65.4 Å³ per formula unit, energy above the lowest 15.0 kJ/mol
   Mg: 6 to 7 H at 1.97–2.49 Å
   Ni: 4 H at 1.54–1.56 Å
   H: 1 Ni at 1.54–1.56 Å, 2 to 4 Mg at 1.97–2.49 Å
c) Imm2, 64.2 Å³ per formula unit, energy above the lowest 33.4 kJ/mol
   Mg: 7 H at 1.98–2.26 Å
   Ni: 4 H at 1.52–1.55 Å
   H: 1 Ni at 1.52–1.55 Å, 3 to 4 Mg at 1.98–2.26 Å
d) Pccn, 65.8 Å³ per formula unit, energy above the lowest 4.4 kJ/mol
   Mg: 6 to 7 H at 2.00–2.32 Å
   Ni: 4 H at 1.54–1.57 Å
   H: 1 Ni at 1.54–1.57 Å, 3 to 4 Mg at 2.00–2.32 Å